# Polymorphs of ZnCrP2O7 (computed, from a machine-learned potential, ±7 kJ/mol)

A) P-1, 120.4 Å³ per formula unit, relative energy 0.0 kJ/mol
   Zn: 6 O at 2.04–2.18 Å
   Cr: 5 O at 2.01–2.50 Å
   P: 4 O at 1.50–1.59 Å
   O: 1 to 2 P at 1.50–1.59 Å, 0 to 1 Cr at 2.01–2.50 Å, 0 to 2 Zn at 2.04–2.18 Å

B) P2_1/c, 124.4 Å³ per formula unit, relative energy 13.1 kJ/mol
   Zn: 5 O at 1.93–2.09 Å
   Cr: 6 O at 2.01–2.40 Å
   P: 4 O at 1.49–1.60 Å
   O: 1 to 2 P at 1.49–1.60 Å, 0 to 1 Zn at 1.93–2.09 Å, 0 to 2 Cr at 2.01–2.40 Å

C) P-1, 125.0 Å³ per formula unit, relative energy 16.4 kJ/mol
   Zn: 5 O at 1.98–2.12 Å
   Cr: 5 O at 1.98–2.38 Å
   P: 4 O at 1.49–1.62 Å
   O: 1 to 2 P at 1.49–1.62 Å, 0 to 2 Cr at 1.98–2.38 Å, 0 to 2 Zn at 1.98–2.12 Å

* * *

# Polymorphs of ZnCrSi2O6 (±1.5 kcal/mol)

1) Pbca, 108.0 Å³ per formula unit, relative energy 0.0 kcal/mol; a = 5.259 Å, b = 18.351 Å, c = 8.954 Å
   Zn: 6 O at 2.04–2.22 Å
   Cr: 5 O at 2.03–2.26 Å
   Si: 4 O at 1.60–1.67 Å
   O: 1 to 2 Si at 1.60–1.67 Å, 0 to 1 Cr at 2.03–2.26 Å, 0 to 2 Zn at 2.04–2.22 Å

2) P-1, 113.6 Å³ per formula unit, relative energy 0.0 kcal/mol; a = 5.295 Å, b = 6.609 Å, c = 6.981 Å, α = 87.4 °, β = 73.7 °, γ = 75.7 °
   Zn: 4 O at 1.89–2.08 Å
   Cr: 6 O at 2.00–2.52 Å
   Si: 4 O at 1.60–1.64 Å
   O: 1 to 2 Si at 1.60–1.64 Å, 0 to 1 Zn at 1.89–2.08 Å, 0 to 2 Cr at 2.00–2.52 Å